Lowest-energy products of mixtures of solids, 0 K (calculated, machine-learned potential)

Gd2S3 + SnS2 -> Gd2SnS5   -0.09 ± 0.18 eV
LiF + La: no products of lower energy found
GeS + Ba -> Ge + BaS   -4.30 ± 0.1 eV
3 NiI2 + 2 Ho -> 3 Ni + 2 HoI3   -9.00 ± 0.2 eV
10 Tl2Te3 + 9 Os -> 9 OsTe2 + 4 Tl5Te3   -4.54 ± 1.5 eV
CeI3 + TbI3: no products of lower energy found


3 Gd2S3 + 2 Ac ⟶ Ac2S3 + 6 GdS   -390 ± 140 kJ/mol
USe3 + Gd2Se3: no products of lower energy found
HgCl2 + BeCl2: no products of lower energy found
Dy2S3 + Rb2S ⟶ 2 RbDyS2   -156 ± 18 kJ/mol
Li3N + 7 Zn ⟶ 2 LiZn3 + LiZnN   -56 ± 90 kJ/mol
La2S3 + Y2S3 ⟶ 2 LaYS3   -19 ± 20 kJ/mol
3 SrO + 2 Dy ⟶ 3 Sr + Dy2O3   -92 ± 15 kJ/mol
21 TaCl5 + 35 In ⟶ 5 In5Cl9 + 3 Ta2Cl5 + 5 In2Ta3Cl9   -1824 ± 80 kJ/mol
MnSe + Ni: no products of lower energy found
CeI3 + PdI2: no products of lower energy found


Gd2S3 + Pm2S3: no products of lower energy found
MoO2 + Fe: no products of lower energy found
CF4 + SiF4: no products of lower energy found
OsBr4 + SiBr4: no products of lower energy found


Gd2S3 + Pu ⟶ 2 GdS + PuS   -1.49 ± 0.5 eV
Si3N4 + Hf3N4: no products of lower energy found
Nd2S3 + Bi2S3: no products of lower energy found
Si3N4 + 4 Mg ⟶ Mg2Si + 2 MgSiN2   -2.62 ± 0.9 eV
4 HCl + Zr ⟶ 2 H2 + ZrCl4   -5.29 ± 0.5 eV
NaBr + Mg: no products of lower energy found
WSe2 + CaSe: no products of lower energy found
3 WCl4 + 4 Bi ⟶ 3 W + 4 BiCl3   -1.58 ± 0.4 eV


Bond lengths by coordination number

Gd(III)–S: neighbours 6; average length, median 2.76 Å; average length, middle 80% 2.75–2.78 Å; crystals 10; example AgGdS2. Gd(III)–S: neighbours 7; average length, median 2.80 Å; average length, middle 80% 2.78–2.86 Å; crystals 4; example Gd2S3. Gd(III)–S: neighbours 8; average length, median 2.89 Å; average length, middle 80% 2.87–2.93 Å; crystals 9; example Gd3ScS6.


Lowest-energy products of mixtures of solids, 0 K

Gd2S3 + Ga2S3: no products of lower energy found

IrCl3 + Tb → Ir + TbCl3
Formation energies (kJ/mol): IrCl3 -257; Tb 0; Ir 0; TbCl3 -1013.
ΔE = 1×(0) + 1×(-1013) − 1×(-257) − 1×(0) = -756 ± 10 kJ/mol

LiCl + Gd: no products of lower energy found


Gd2S3 + Np ⟶ 2 GdS + NpS   -1.02 ± 0.5 eV
PrI3 + BiI3: no products of lower energy found
CaCl2 + Co: no products of lower energy found
PdBr2 + LaBr3: no products of lower energy found
4 P2S3 + 3 HfS2 ⟶ 2 P + 3 HfP2S6   -0.55 ± 1 eV
CuCl2 + TlCl3: no products of lower energy found


Gd2S3 polymorphs (±3 kJ/mol)

A) I-42d, 107.7 Å³ per formula unit, relative energy 12.3 kJ/mol; a = 8.317 Å, c = 24.911 Å
   Gd (0.500, 0.500, 0.666): 8 S at 2.76–2.98 Å
   Gd (0.880, 0.250, 0.625): 8 S at 2.77–3.03 Å
   Gd (0.759, 0.637, 0.539): 8 S at 2.74–3.13 Å
   S (0.182, 0.428, 0.645): 5 Gd at 2.74–2.97 Å
   S (0.569, 0.177, 0.684): 6 Gd at 2.77–3.13 Å
   S (0.673, 0.920, 0.483): 5 Gd at 2.74–2.98 Å

B) Pnma, 108.2 Å³ per formula unit, relative energy 0.0 kJ/mol; a = 10.670 Å, b = 3.893 Å, c = 10.419 Å
   Gd (0.990, 0.750, 0.313): 7 S at 2.76–2.80 Å
   Gd (0.307, 0.750, 0.505): 8 S at 2.84–3.29 Å
   S (0.772, 0.250, 0.800): 5 Gd at 2.80–3.29 Å
   S (0.546, 0.750, 0.626): 5 Gd at 2.78–2.85 Å
   S (0.620, 0.250, 0.055): 5 Gd at 2.76–2.86 Å

C) Pnma, 108.1 Å³ per formula unit, relative energy 1.1 kJ/mol; a = 7.290 Å, b = 3.909 Å, c = 15.168 Å
   Gd (0.139, 0.750, 0.204): 8 S at 2.74–3.06 Å
   Gd (0.266, 0.750, 0.957): 7 S at 2.74–2.90 Å
   S (0.124, 0.250, 0.067): 5 Gd at 2.78–2.87 Å
   S (0.651, 0.750, 0.719): 5 Gd at 2.74–2.88 Å
   S (0.007, 0.750, 0.391): 5 Gd at 2.74–3.06 Å